Crystal structures (calculated, ±0.05 eV/atom)

### SmYHg2
Space group Fm-3m (No. 225), 16 atoms in the conventional cell
Cell: a = 7.400 Å
Sm ×4 at 0.0000 0.0000 0.5000; neighbours 8 Hg at 3.20 Å, 6 Y at 3.70 Å
Y ×4 at 0.0000 0.5000 0.5000; neighbours 8 Hg at 3.20 Å, 6 Sm at 3.70 Å
Hg ×8 at 0.2500 0.7500 0.7500; neighbours 4 Sm at 3.20 Å, 4 Y at 3.20 Å
Volume 101.3 Å³ per formula unit, formation energy -0.647 eV/atom
Same arrangement of atoms: YbGdZn2, CaAcIn2, Li2SrPb, PrNdIn2

---

### Er7Pt2Te2
Space group Imm2 (No. 44), 22 atoms in the conventional cell
Cell: a = 3.932 Å, b = 15.359 Å, c = 9.377 Å
Er ×4 at 0.5000 0.6295 0.0846; neighbours 2 Pt at 2.83 Å, 3 Te at 3.05–3.13 Å, 10 Er at 3.46–4.35 Å
Er ×4 at 0.5000 0.8157 0.8752; neighbours 3 Pt at 2.83–3.06 Å, 1 Te at 3.12 Å, 10 Er at 3.43–3.93 Å
Er ×4 at 0.0000 0.3562 0.7354; neighbours 3 Pt at 2.87–3.66 Å, 2 Te at 3.11 Å, 11 Er at 3.43–4.42 Å
Er ×2 at 0.5000 0.5000 0.4977; neighbours 3 Te at 3.15–3.19 Å, 12 Er at 3.63–4.35 Å, 2 Pt at 3.73 Å
Te ×2 at 0.0000 0.5000 0.2355; neighbours 8 Er at 3.12–3.15 Å
Te ×2 at 0.5000 0.5000 0.8375; neighbours 7 Er at 3.05–3.19 Å
Pt ×4 at 0.0000 0.2384 0.0741; neighbours 9 Er at 2.83–3.73 Å
Volume 283.2 Å³ per formula unit, formation energy -1.097 eV/atom

---

### Na3Ca3TiPS5O24
Space group P1 (No. 1), 111 atoms in the conventional cell
Cell: a = 8.673 Å, b = 8.723 Å, c = 22.773 Å, α = 90.55 °, β = 90.77 °, γ = 119.29 °
Na: neighbours 6 to 9 O at 2.21–3.05 Å
Ca: neighbours 6 to 7 O at 2.22–2.83 Å
Ti: neighbours 6 O at 1.78–2.01 Å
P: neighbours 4 O at 1.49–1.63 Å
S: neighbours 4 O at 1.44–1.53 Å
O: neighbours 0 to 1 S at 1.44–1.53 Å, 0 to 2 Ca at 2.22–2.83 Å, 0 to 2 Na at 2.21–3.05 Å, 0 to 1 P at 1.49–1.63 Å, 0 to 1 Ti at 1.78–2.01 Å
Volume 500.8 Å³ per formula unit, formation energy -2.352 eV/atom

---

### Rb2KAsI6
Space group Fm-3m (No. 225), 40 atoms in the conventional cell
Cell: a = 12.094 Å
K ×4 at 0.5000 0.0000 0.5000; neighbours 6 I at 3.23 Å
Rb ×8 at 0.2500 0.7500 0.7500; neighbours 12 I at 4.28 Å
As ×4 at 0.5000 0.0000 0.0000; neighbours 6 I at 2.82 Å
I ×24 at 0.7329 0.0000 0.0000; neighbours 1 As at 2.82 Å, 1 K at 3.23 Å, 4 Rb at 4.28 Å
Volume 442.2 Å³ per formula unit, formation energy -1.004 eV/atom
Same arrangement of atoms: Pb2ScNbO6, Rb2HgAsBr6, Na2TbWO6, Cs2LiScCl6

---

### LiCoPO4F
Space group P-1 (No. 2), 16 atoms in the conventional cell
Cell: a = 5.073 Å, b = 5.257 Å, c = 7.216 Å, α = 105.71 °, β = 109.47 °, γ = 98.68 °
Li ×2 at 0.2633 0.6246 0.1928; neighbours 1 F at 1.86 Å, 4 O at 1.98–2.26 Å
Co ×1 at 0.0000 0.0000 0.0000; neighbours 4 O at 1.86–2.05 Å, 2 F at 1.97 Å
Co ×1 at 0.0000 0.0000 0.5000; neighbours 4 O at 1.88–2.02 Å, 2 F at 1.98 Å
P ×2 at 0.3205 0.6431 0.7675; neighbours 4 O at 1.53–1.54 Å
O ×2 at 0.3219 0.3499 0.6620; neighbours 1 P at 1.53 Å, 1 Li at 1.98 Å, 1 Co at 2.02 Å
O ×2 at 0.3644 0.2230 0.0708; neighbours 1 P at 1.54 Å, 1 Co at 1.86 Å, 1 Li at 2.26 Å
O ×2 at 0.7571 0.2049 0.3874; neighbours 1 P at 1.53 Å, 1 Co at 1.88 Å
O ×2 at 0.1175 0.6529 0.8861; neighbours 1 P at 1.54 Å, 2 Li at 2.04–2.14 Å, 1 Co at 2.05 Å
F ×2 at 0.1384 0.9367 0.2695; neighbours 1 Li at 1.86 Å, 2 Co at 1.97 Å
Volume 84.2 Å³ per formula unit, formation energy -2.240 eV/atom

---

### K6Ta11O30
Space group P1 (No. 1), 47 atoms in the conventional cell
Cell: a = 3.912 Å, b = 12.718 Å, c = 12.737 Å, α = 90.06 °, β = 90.10 °, γ = 90.11 °
K ×1 at 0.9911 0.1581 0.1669; neighbours 14 O at 2.74–3.52 Å
K ×1 at 0.0038 0.8313 0.8346; neighbours 15 O at 2.85–3.52 Å
K ×1 at 0.9998 0.3358 0.6921; neighbours 13 O at 2.77–3.48 Å
K ×1 at 0.9988 0.6932 0.3386; neighbours 13 O at 2.78–3.51 Å
K ×1 at 0.0049 0.9889 0.5034; neighbours 12 O at 2.68–3.11 Å
K ×1 at 0.0058 0.5034 0.9899; neighbours 12 O at 2.72–3.09 Å
Ta ×1 at 0.5128 0.1917 0.4355; neighbours 6 O at 1.81–2.21 Å
Ta ×1 at 0.5077 0.7924 0.5825; neighbours 6 O at 1.91–2.11 Å
Ta ×1 at 0.4929 0.2868 0.9167; neighbours 6 O at 1.92–2.14 Å
Ta ×1 at 0.5151 0.7229 0.0701; neighbours 6 O at 1.84–2.16 Å
Ta ×1 at 0.5136 0.0685 0.7228; neighbours 6 O at 1.83–2.17 Å
Ta ×1 at 0.4943 0.9160 0.2897; neighbours 6 O at 1.93–2.14 Å
Ta ×1 at 0.5098 0.5781 0.7955; neighbours 6 O at 1.90–2.09 Å
Ta ×1 at 0.5127 0.4350 0.1909; neighbours 6 O at 1.81–2.20 Å
Ta ×1 at 0.4860 0.5113 0.5112; neighbours 6 O at 1.82–2.13 Å
Ta ×1 at 0.4781 0.0075 0.0088; neighbours 6 O at 1.87–2.06 Å
Ta ×1 at 0.0787 0.3702 0.3687; neighbours 7 O at 2.06–2.52 Å
O ×1 at 0.5166 0.3007 0.3002; neighbours 4 Ta at 2.12–2.52 Å, 2 K at 3.10–3.22 Å
O ×1 at 0.4990 0.7121 0.7113; neighbours 2 Ta at 1.93–2.02 Å, 2 K at 2.92–2.94 Å
O ×1 at 0.5019 0.2124 0.7855; neighbours 2 Ta at 1.92–2.00 Å, 2 K at 2.77 Å
O ×1 at 0.5016 0.7854 0.2125; neighbours 2 Ta at 1.93–1.98 Å, 2 K at 2.78–2.80 Å
O ×1 at 0.9714 0.4832 0.4824; neighbours 3 Ta at 1.97–2.08 Å, 2 K at 3.24–3.27 Å
O ×1 at 0.0001 0.0031 0.0016; neighbours 2 Ta at 1.87–2.05 Å, 2 K at 2.88–3.05 Å
O ×1 at 0.4276 0.3467 0.4904; neighbours 3 Ta at 2.09–2.12 Å, 2 K at 3.07–3.41 Å
O ×1 at 0.4874 0.6539 0.4956; neighbours 2 Ta at 1.82–2.08 Å, 2 K at 2.81–2.87 Å
O ×1 at 0.5040 0.1598 0.0029; neighbours 2 Ta at 1.94 Å, 2 K at 2.83–2.90 Å
O ×1 at 0.5078 0.8482 0.9977; neighbours 2 Ta at 1.84–2.03 Å, 2 K at 2.85–2.87 Å
O ×1 at 0.5074 0.9972 0.8479; neighbours 2 Ta at 1.83–2.06 Å, 2 K at 2.88 Å
O ×1 at 0.5020 0.0035 0.1584; neighbours 2 Ta at 1.91–2.01 Å, 2 K at 2.74–2.81 Å
O ×1 at 0.4873 0.4962 0.6533; neighbours 2 Ta at 1.82–2.09 Å, 2 K at 2.83–2.91 Å
O ×1 at 0.4279 0.4912 0.3460; neighbours 3 Ta at 2.08–2.13 Å, 2 K at 3.07–3.40 Å
O ×1 at 0.5000 0.0681 0.3617; neighbours 2 Ta at 1.83–2.14 Å, 4 K at 2.83–3.38 Å
O ×1 at 0.5005 0.9303 0.6420; neighbours 2 Ta at 1.91–2.04 Å, 4 K at 2.72–3.39 Å
O ×1 at 0.5014 0.4321 0.8551; neighbours 2 Ta at 2.01 Å, 4 K at 2.75–3.10 Å
O ×1 at 0.5140 0.5689 0.1418; neighbours 2 Ta at 1.81–2.16 Å, 3 K at 2.86–3.51 Å
O ×1 at 0.5140 0.1419 0.5687; neighbours 2 Ta at 1.81–2.17 Å, 3 K at 2.86–3.48 Å
O ×1 at 0.5002 0.8557 0.4293; neighbours 2 Ta at 1.94–2.11 Å, 4 K at 2.74–3.07 Å
O ×1 at 0.5009 0.6427 0.9304; neighbours 2 Ta at 1.90–2.05 Å, 4 K at 2.73–3.33 Å
O ×1 at 0.5008 0.3628 0.0666; neighbours 2 Ta at 1.83–2.14 Å, 4 K at 2.81–3.52 Å
O ×1 at 0.0046 0.2155 0.4111; neighbours 3 Ta at 1.97–2.06 Å, 2 K at 3.11–3.19 Å
O ×1 at 0.9981 0.7891 0.5713; neighbours 2 Ta at 1.92–2.00 Å, 3 K at 2.68–3.40 Å
O ×1 at 0.0012 0.2973 0.9230; neighbours 2 Ta at 1.93–1.99 Å, 2 K at 2.76–2.98 Å
O ×1 at 0.0064 0.7040 0.0751; neighbours 2 Ta at 1.94–2.01 Å, 3 K at 2.77–3.47 Å
O ×1 at 0.0062 0.0753 0.7038; neighbours 2 Ta at 1.94–2.00 Å, 3 K at 2.78–3.52 Å
O ×1 at 0.0001 0.9266 0.2944; neighbours 2 Ta at 1.94–1.98 Å, 3 K at 2.78–3.36 Å
O ×1 at 0.9989 0.5749 0.7883; neighbours 2 Ta at 1.92–2.00 Å, 3 K at 2.72–3.31 Å
O ×1 at 0.0048 0.4107 0.2140; neighbours 3 Ta at 1.97–2.06 Å, 2 K at 3.09–3.27 Å
Volume 633.7 Å³ per formula unit, formation energy -2.920 eV/atom

---

### LaPtGe
Space group I4_1md (No. 109), 12 atoms in the conventional cell
Cell: a = 4.257 Å, c = 14.888 Å
La ×4 at 0.5000 0.5000 0.2499; neighbours 6 Ge at 3.24–3.29 Å, 6 Pt at 3.25–3.27 Å, 8 La at 4.26–4.29 Å
Ge ×4 at 0.0000 0.0000 0.3313; neighbours 3 Pt at 2.47 Å, 6 La at 3.24–3.29 Å
Pt ×4 at 0.0000 0.0000 0.1648; neighbours 3 Ge at 2.47 Å, 6 La at 3.25–3.27 Å
Volume 67.5 Å³ per formula unit, formation energy -1.100 eV/atom
Same arrangement of atoms: GdAlGe, CePtSi, LaIrGe, PrNiSi

---

### MgRe3S4O11
Space group P-1 (No. 2), 38 atoms in the conventional cell
Cell: a = 7.979 Å, b = 8.253 Å, c = 11.391 Å, α = 73.20 °, β = 75.09 °, γ = 70.03 °
Mg ×2 at 0.9670 0.1386 0.3707; neighbours 6 O at 1.97–2.18 Å
Re ×2 at 0.2415 0.3991 0.1148; neighbours 1 O at 1.70 Å, 4 S at 2.36–2.38 Å
Re ×2 at 0.6513 0.2090 0.9508; neighbours 1 O at 1.68 Å, 4 S at 2.37 Å
Re ×2 at 0.6280 0.3998 0.1915; neighbours 1 O at 1.70 Å, 4 S at 2.37–2.39 Å
S ×2 at 0.5131 0.1839 0.1644; neighbours 3 Re at 2.36–2.39 Å
S ×2 at 0.8439 0.3148 0.0177; neighbours 3 Re at 2.37–2.38 Å
S ×2 at 0.6536 0.6835 0.0810; neighbours 3 Re at 2.37 Å
S ×2 at 0.3171 0.5583 0.2256; neighbours 3 Re at 2.36 Å
O ×2 at 0.0732 0.3132 0.2073; neighbours 1 Re at 1.70 Å, 1 Mg at 2.17 Å
O ×2 at 0.7514 0.0111 0.9139; neighbours 1 Re at 1.68 Å
O ×2 at 0.7217 0.3421 0.3212; neighbours 1 Re at 1.70 Å, 1 Mg at 2.18 Å
O ×2 at 0.8217 0.5247 0.4609; neighbours 1 O at 1.21 Å
O ×2 at 0.6670 0.6145 0.4588; neighbours 1 O at 1.21 Å
O ×2 at 0.7261 0.9840 0.5442; neighbours 2 O at 1.31–1.41 Å
O ×2 at 0.8814 0.0312 0.2726; neighbours 1 O at 1.41 Å, 1 Mg at 1.97 Å
O ×2 at 0.1701 0.9131 0.4461; neighbours 1 O at 1.41 Å, 2 Mg at 2.09–2.14 Å
O ×2 at 0.8145 0.8165 0.5741; neighbours 1 O at 1.31 Å, 1 Mg at 2.17 Å
O ×2 at 0.9495 0.8465 0.2860; neighbours 2 O at 1.29–1.41 Å
O ×2 at 0.0973 0.2063 0.7938; neighbours 1 O at 1.29 Å
Volume 332.2 Å³ per formula unit, formation energy -0.475 eV/atom


Crystal structures (±5 kJ/mol per atom)

### KGdH2C2SO9
Space group P2_1/c (No. 14), 64 atoms in the conventional cell
Cell: a = 6.556 Å, b = 8.507 Å, c = 14.615 Å, β = 112.58 °
K ×4 at 0.0342 0.6487 0.3015; neighbours 9 O at 2.72–3.14 Å
Gd ×4 at 0.6685 0.2579 0.4146; neighbours 8 O at 2.33–2.44 Å
H ×4 at 0.7340 0.4633 0.0849; neighbours 1 O at 0.98 Å
H ×4 at 0.0339 0.9585 0.4190; neighbours 1 O at 0.97 Å
C ×4 at 0.6353 0.9662 0.2684; neighbours 2 O at 1.25 Å, 1 C at 1.53 Å
C ×4 at 0.5863 0.4614 0.2196; neighbours 2 O at 1.25 Å, 1 C at 1.53 Å
S ×4 at 0.7413 0.6647 0.4754; neighbours 4 O at 1.46–1.49 Å
O ×4 at 0.5567 0.7627 0.9939; neighbours 1 S at 1.47 Å, 1 Gd at 2.34 Å
O ×4 at 0.8261 0.4028 0.0585; neighbours 2 H at 0.97 Å, 1 Gd at 2.39 Å, 1 K at 2.87 Å
O ×4 at 0.2180 0.5505 0.1703; neighbours 1 C at 1.26 Å, 1 Gd at 2.43 Å, 1 K at 2.76 Å
O ×4 at 0.7315 0.3710 0.2744; neighbours 1 C at 1.25 Å, 1 Gd at 2.44 Å, 2 K at 2.91–3.01 Å
O ×4 at 0.7077 0.6845 0.3715; neighbours 1 S at 1.46 Å, 1 K at 2.72 Å
O ×4 at 0.6056 0.5530 0.1558; neighbours 1 C at 1.26 Å, 1 Gd at 2.43 Å, 1 K at 2.91 Å
O ×4 at 0.6534 0.8914 0.1985; neighbours 1 C at 1.25 Å, 1 Gd at 2.41 Å, 2 K at 3.00–3.14 Å
O ×4 at 0.7548 0.4949 0.5006; neighbours 1 S at 1.49 Å, 1 Gd at 2.33 Å, 1 K at 2.95 Å
O ×4 at 0.9482 0.7592 0.0405; neighbours 1 S at 1.47 Å, 1 Gd at 2.34 Å
Volume 188.1 Å³ per formula unit, formation energy -3023 kJ/mol

### LaCu5Sn
Space group Pnma (No. 62), 28 atoms in the conventional cell
Cell: a = 8.347 Å, b = 5.075 Å, c = 10.612 Å
La ×4 at 0.2563 0.7500 0.0574; neighbours 15 Cu at 2.92–3.36 Å, 4 Sn at 3.33–3.41 Å, 6 La at 4.95–5.12 Å
Cu ×4 at 0.3217 0.7500 0.7447; neighbours 7 Cu at 2.50–2.62 Å, 2 Sn at 2.83 Å, 3 La at 3.29–3.36 Å
Cu ×8 at 0.0707 0.5002 0.8105; neighbours 7 Cu at 2.50–2.57 Å, 2 Sn at 2.77–2.82 Å, 3 La at 3.30–3.32 Å
Cu ×4 at 0.4193 0.7500 0.5161; neighbours 8 Cu at 2.53–3.10 Å, 1 Sn at 2.87 Å, 3 La at 2.92–2.96 Å
Cu ×4 at 0.0645 0.7500 0.6037; neighbours 5 Cu at 2.53–3.10 Å, 3 Sn at 2.68–3.09 Å, 3 La at 2.99–3.09 Å
Sn ×4 at 0.1403 0.7500 0.3583; neighbours 10 Cu at 2.68–3.09 Å, 4 La at 3.33–3.41 Å
Volume 112.4 Å³ per formula unit, formation energy -202 kJ/mol

### Li4Cr3GaO8
Space group P-1 (No. 2), 32 atoms in the conventional cell
Cell: a = 5.051 Å, b = 5.794 Å, c = 10.443 Å, α = 73.90 °, β = 76.19 °, γ = 73.34 °
Li ×2 at 0.5009 0.3122 0.6249; neighbours 6 O at 2.12 Å
Li ×2 at 0.4995 0.9380 0.8747; neighbours 6 O at 2.12 Å
Li ×2 at 0.5000 0.8127 0.6248; neighbours 6 O at 2.12 Å
Li ×2 at 0.4996 0.4371 0.8756; neighbours 6 O at 2.12 Å
Cr ×2 at 1.0000 0.1250 0.7500; neighbours 6 O at 1.99 Å
Cr ×1 at 0.0000 0.5000 0.5000; neighbours 6 O at 1.99 Å
Cr ×2 at 0.0001 0.2494 0.0000; neighbours 6 O at 1.99 Å
Cr ×1 at 0.0000 0.0000 0.5000; neighbours 6 O at 1.99 Å
Ga ×2 at 0.0000 0.6249 0.7501; neighbours 6 O at 1.98 Å
O ×2 at 0.7741 0.7132 0.1856; neighbours 1 Ga at 1.99 Å, 2 Cr at 1.99 Å, 3 Li at 2.12 Å
O ×2 at 0.2256 0.5359 0.3143; neighbours 1 Ga at 1.99 Å, 2 Cr at 1.99 Å, 3 Li at 2.12 Å
O ×2 at 0.2266 0.9112 0.0643; neighbours 3 Cr at 1.99 Å, 3 Li at 2.12 Å
O ×2 at 0.7737 0.8388 0.4355; neighbours 3 Cr at 1.99 Å, 3 Li at 2.12 Å
O ×2 at 0.2258 0.6612 0.5649; neighbours 1 Ga at 1.99 Å, 2 Cr at 1.99 Å, 3 Li at 2.12 Å
O ×2 at 0.7743 0.2141 0.1857; neighbours 1 Ga at 1.99 Å, 2 Cr at 1.99 Å, 3 Li at 2.12 Å
O ×2 at 0.2258 0.0369 0.3143; neighbours 1 Ga at 1.99 Å, 2 Cr at 1.99 Å, 3 Li at 2.12 Å
O ×2 at 0.7745 0.5888 0.9351; neighbours 1 Ga at 1.98 Å, 2 Cr at 1.99 Å, 3 Li at 2.12 Å
Volume 138.5 Å³ per formula unit, formation energy -3689 kJ/mol